## Relaxed crystal structure (calculated, ±0.07 eV/atom)

NpAl4
Space group Imma (No. 74), 20 atoms in the conventional cell
Cell: a = 4.399 Å, b = 6.181 Å, c = 13.674 Å
Np ×4 at 0.0000 0.2500 0.8886
Al ×4 at 0.5000 0.0000 0.0000
Al ×4 at 0.5000 0.7500 0.6128
Al ×8 at 0.0000 0.5271 0.6986
Volume 93.0 Å³ per formula unit, formation energy -0.272 eV/atom